Relaxed crystal structure (calculated, from a machine-learned potential, ±0.05 eV/atom)

### SmCoSb3
Space group Pbcm (No. 57), 40 atoms in the conventional cell
Cell: a = 12.462 Å, b = 6.071 Å, c = 11.986 Å
Sm ×4 at 0.6947 0.7244 0.2500; neighbours 9 Sb at 3.15–3.28 Å, 2 Co at 3.24 Å, 4 Sm at 4.16–4.38 Å
Sm ×4 at 0.3005 0.7500 0.0000; neighbours 9 Sb at 3.17–3.40 Å, 2 Co at 3.46 Å, 4 Sm at 4.16–4.38 Å
Co ×8 at 0.9004 0.5388 0.6359; neighbours 6 Sb at 2.56–2.61 Å, 1 Co at 2.74 Å, 2 Sm at 3.24–3.46 Å
Sb ×4 at 0.2253 0.2500 0.0000; neighbours 2 Co at 2.60 Å, 1 Sb at 3.15 Å, 4 Sm at 3.16 Å
Sb ×8 at 0.4968 0.4871 0.1241; neighbours 4 Sb at 2.98–3.04 Å, 4 Sm at 3.23–3.28 Å
Sb ×4 at 0.2187 0.7342 0.2500; neighbours 2 Co at 2.61 Å, 1 Sb at 3.02 Å, 4 Sm at 3.17–3.28 Å
Sb ×4 at 0.0587 0.3923 0.7500; neighbours 4 Co at 2.56–2.59 Å, 3 Sb at 3.02–3.30 Å, 1 Sm at 3.15 Å
Sb ×4 at 0.9725 0.2500 0.5000; neighbours 4 Co at 2.56–2.61 Å, 5 Sb at 3.11–3.30 Å, 1 Sm at 3.40 Å
Volume 113.3 Å³ per formula unit, formation energy -0.683 eV/atom